## Relaxed crystal structures (calculated, ±0.05 eV/atom)

### ScPt3
Space group Pm-3m (No. 221), 4 atoms in the conventional cell
Cell: a = 3.950 Å
Sc ×1 at 0.0000 0.0000 0.0000
Pt ×3 at 0.5000 0.5000 0.0000
Volume 61.6 Å³ per formula unit, formation energy -1.048 eV/atom
Same arrangement of atoms: DyAl3, LaPb3, NdPd3, CeNd3

### ScPt2Si
Space group Cmcm (No. 63), 16 atoms in the conventional cell
Cell: a = 3.663 Å, b = 9.793 Å, c = 6.953 Å
Sc ×4 at 0.5000 0.4507 0.2500
Si ×4 at 0.0000 0.2328 0.2500
Pt ×8 at 0.0000 0.3611 0.5487
Volume 62.3 Å³ per formula unit, formation energy -1.129 eV/atom

### Sc3PtSi3
Space group Pnma (No. 62), 28 atoms in the conventional cell
Cell: a = 11.613 Å, b = 4.016 Å, c = 10.162 Å
Sc ×4 at 0.5215 0.7500 0.8768
Sc ×4 at 0.1000 0.7500 0.9204
Sc ×4 at 0.3014 0.7500 0.6589
Si ×4 at 0.3240 0.7500 0.0167
Si ×4 at 0.3438 0.7500 0.2475
Si ×4 at 0.0429 0.7500 0.1883
Pt ×4 at 0.1773 0.7500 0.3866
Volume 118.5 Å³ per formula unit, formation energy -1.009 eV/atom

### ScPtSi
Space group Pnma (No. 62), 12 atoms in the conventional cell
Cell: a = 6.535 Å, b = 4.126 Å, c = 7.243 Å
Sc ×4 at 0.5014 0.2500 0.2981
Si ×4 at 0.8071 0.7500 0.4076
Pt ×4 at 0.7016 0.7500 0.0834
Volume 48.8 Å³ per formula unit, formation energy -1.192 eV/atom

---

### Sc2Pt3Si2
Space group Pbam (No. 55), 14 atoms in the conventional cell
Cell: a = 6.333 Å, b = 8.646 Å, c = 4.030 Å
Sc ×4 at 0.3916 0.3304 0.0000
Si ×4 at 0.0757 0.3495 0.5000
Pt ×4 at 0.1915 0.0864 0.5000
Pt ×2 at 0.0000 0.5000 0.0000
Volume 110.3 Å³ per formula unit, formation energy -1.190 eV/atom

---

### Sc4Pt7Si2
Space group Pbam (No. 55), 26 atoms in the conventional cell
Cell: a = 6.458 Å, b = 16.103 Å, c = 3.976 Å
Sc ×4 at 0.2854 0.4615 0.0000
Sc ×4 at 0.5239 0.2917 0.0000
Si ×4 at 0.8395 0.3064 0.5000
Pt ×4 at 0.9071 0.3821 0.0000
Pt ×4 at 0.5958 0.4212 0.5000
Pt ×2 at 0.5000 0.0000 0.5000
Pt ×4 at 0.2130 0.3336 0.5000
Volume 206.7 Å³ per formula unit, formation energy -1.180 eV/atom

---

### ScPtSn
Space group P-62m (No. 189), 9 atoms in the conventional cell
Cell: a = 7.331 Å, c = 3.680 Å
Sc ×3 at 0.3959 0.3959 0.0000
Sn ×3 at 0.7296 0.7296 0.5000
Pt ×2 at 0.6667 0.3333 0.5000
Pt ×1 at 0.0000 0.0000 0.0000
Volume 57.1 Å³ per formula unit, formation energy -1.068 eV/atom
Same arrangement of atoms: NdPtIn, DyIrIn, TbCuIn, ErNiIn